# Isostructural MgXTiP3O12, X = Cr, Fe, Co and Cu, R3c (No. 161) (calculated, ±0.7 kcal/mol per atom)

compound     a (Å)  c (Å)   volume per formula unit (Å³)  X–O distance (Å)  formation energy from the elements (kcal/mol)
MgCrTiP3O12  8.471  20.372  211.0                         1.91              -1145
MgFeTiP3O12  8.504  20.378  212.7                         1.90              -1108
MgCoTiP3O12  8.499  20.280  211.5                         1.89              -1064
MgCuTiP3O12  8.450  20.270  208.9                         1.90              -1010

* * *

# LiTi2P3O12 polymorphs (±3 kcal/mol)

A) C2, 215.2 Å³ per formula unit, energy above the lowest 0.0 kcal/mol; a = 14.610 Å, b = 8.499 Å, c = 8.452 Å, β = 124.9 °
   Li: 6 O at 2.22–2.23 Å
   Ti: 6 O at 1.88–1.97 Å
   P: 4 O at 1.52 Å
   O: 1 P at 1.52 Å, 1 Ti at 1.88–1.97 Å, 0 to 1 Li at 2.22–2.23 Å

B) Pna2_1, 216.3 Å³ per formula unit, energy above the lowest 1.1 kcal/mol; a = 8.572 Å, b = 8.533 Å, c = 11.827 Å
   Li: 4 O at 1.92–1.98 Å
   Ti: 6 O at 1.86–2.04 Å
   P: 4 O at 1.50–1.54 Å
   O: 1 P at 1.50–1.54 Å, 1 Ti at 1.86–2.04 Å, 0 to 1 Li at 1.92–1.98 Å

C) R-3c, 215.2 Å³ per formula unit, energy above the lowest 0.0 kcal/mol; a = 8.499 Å, c = 20.645 Å
   Li: 6 O at 2.22 Å
   Ti: 6 O at 1.88–1.97 Å
   P: 4 O at 1.52 Å
   O: 1 P at 1.52 Å, 1 Ti at 1.88–1.97 Å, 0 to 1 Li at 2.22 Å

* * *

# Relaxed crystal structures (±0.05 eV/atom)

### MgTiP2O7
Space group P-1 (No. 2), 22 atoms in the conventional cell
Cell: a = 5.303 Å, b = 6.550 Å, c = 7.328 Å, α = 80.03 °, β = 83.88 °, γ = 72.86 °
Mg ×2 at 0.3251 0.6513 0.6449
Ti ×2 at 0.3011 0.1604 0.1543
P ×2 at 0.2129 0.6838 0.0830
P ×2 at 0.2225 0.1851 0.6102
O ×2 at 0.1101 0.6730 0.8999
O ×2 at 0.3678 0.8487 0.0634
O ×2 at 0.3587 0.4669 0.1836
O ×2 at 0.6116 0.6566 0.4208
O ×2 at 0.0468 0.2166 0.4522
O ×2 at 0.0535 0.2302 0.7994
O ×2 at 0.6197 0.0492 0.3372
Volume 119.6 Å³ per formula unit, formation energy -2.734 eV/atom

### BaMgGe
Space group P4/nmm (No. 129), 6 atoms in the conventional cell, origin choice 2
Cell: a = 4.651 Å, c = 7.824 Å
Ba ×2 at 0.7500 0.7500 0.3386
Mg ×2 at 0.7500 0.2500 0.0000
Ge ×2 at 0.7500 0.7500 0.7927
Volume 84.6 Å³ per formula unit, formation energy -0.632 eV/atom
Same arrangement of atoms: RbCaSb, NaMnP, KMnAs

### Ga4BiAs3
Space group P-43m (No. 215), 8 atoms in the conventional cell
Cell: a = 5.808 Å
Ga ×4 at 0.2611 0.2611 0.2611
Bi ×1 at 0.0000 0.0000 0.0000
As ×3 at 0.5000 0.5000 0.0000
Volume 195.9 Å³ per formula unit, formation energy -0.290 eV/atom
Same arrangement of atoms: CrZn3Te4, ZnCd3S4, Zn3CdSe4, CdHg3Te4

### KTmMo2O8
Space group C2/c (No. 15), 48 atoms in the conventional cell
Cell: a = 10.515 Å, b = 10.144 Å, c = 7.624 Å, β = 131.06 °
K ×4 at 0.0000 0.1954 0.2500
Tm ×4 at 0.0000 0.7693 0.2500
Mo ×8 at 0.8034 0.4973 0.2581
O ×8 at 0.8090 0.4163 0.0614
O ×8 at 0.2708 0.6588 0.3773
O ×8 at 0.0253 0.6089 0.4697
O ×8 at 0.6239 0.4236 0.1916
Volume 153.3 Å³ per formula unit, formation energy -2.569 eV/atom

### Co4TiN4
Space group P-1 (No. 2), 18 atoms in the conventional cell
Cell: a = 4.891 Å, b = 5.000 Å, c = 7.568 Å, α = 73.68 °, β = 81.95 °, γ = 69.39 °
Ti ×2 at 0.7136 0.8729 0.7789
Co ×2 at 0.7663 0.5977 0.2177
Co ×2 at 0.7555 0.2768 0.9648
Co ×2 at 0.7461 0.4571 0.6010
Co ×2 at 0.2498 0.9588 0.6002
N ×2 at 0.9900 0.7168 0.5860
N ×2 at 0.8359 0.8648 0.0143
N ×2 at 0.4694 0.6270 0.8074
N ×2 at 0.5131 0.7854 0.4046
Volume 83.0 Å³ per formula unit, formation energy -0.082 eV/atom

### NaBaPrBiO6
Space group Pnnn (No. 48), 40 atoms in the conventional cell, origin choice 2
Cell: a = 8.409 Å, b = 8.447 Å, c = 8.450 Å
Ba ×2 at 0.7500 0.7500 0.7500
Ba ×2 at 0.2500 0.7500 0.2500
Na ×2 at 0.2500 0.2500 0.7500
Na ×2 at 0.7500 0.2500 0.2500
Pr ×4 at 0.0000 0.0000 0.0000
Bi ×4 at 0.5000 0.5000 0.5000
O ×8 at 0.9681 0.0157 0.7440
O ×8 at 0.7434 0.9539 0.0187
O ×8 at 0.0430 0.7431 0.9758
Volume 150.1 Å³ per formula unit, formation energy -2.263 eV/atom

### Sr2GaMo2O7
Space group Ima2 (No. 46), 48 atoms in the conventional cell
Cell: a = 22.060 Å, b = 5.507 Å, c = 5.383 Å
Sr ×8 at 0.3518 0.0151 0.5005
Ga ×4 at 0.2500 0.5707 0.5408
Mo ×8 at 0.0541 0.5003 0.4973
O ×8 at 0.4371 0.2520 0.7493
O ×4 at 0.2500 0.6219 0.8882
O ×8 at 0.1736 0.0443 0.9776
O ×8 at 0.0670 0.7494 0.2466
Volume 163.5 Å³ per formula unit, formation energy -2.380 eV/atom

### TlSbCl6
Space group C2/c (No. 15), 32 atoms in the conventional cell
Cell: a = 11.814 Å, b = 6.152 Å, c = 11.804 Å, β = 100.92 °
Tl ×4 at 0.5000 0.5789 0.2500
Sb ×4 at 0.7500 0.7500 0.0000
Cl ×8 at 0.9227 0.6045 0.1097
Cl ×8 at 0.7088 0.9113 0.1695
Cl ×8 at 0.6465 0.5650 0.5339
Volume 210.6 Å³ per formula unit, formation energy -0.956 eV/atom

* * *

# Relaxed crystal structures (±0.7 kcal/mol per atom)

Ti2P2O9
Space group Pna2_1 (No. 33), 52 atoms in the conventional cell
Cell: a = 13.892 Å, b = 7.796 Å, c = 6.305 Å
Ti ×4 at 0.1297 0.8722 0.2447
Ti ×4 at 0.0078 0.5114 0.0352
P ×4 at 0.0598 0.8476 0.7500
P ×4 at 0.3125 0.8970 0.2487
O ×4 at 0.6258 0.0703 0.5523
O ×4 at 0.8775 0.6026 0.4443
O ×4 at 0.5157 0.8389 0.7714
O ×4 at 0.0513 0.6493 0.2244
O ×4 at 0.2494 0.7362 0.2346
O ×4 at 0.6244 0.6254 0.9389
O ×4 at 0.8842 0.1530 0.0454
O ×4 at 0.0233 0.0272 0.2457
O ×4 at 0.2690 0.5342 0.7644
Volume 170.7 Å³ per formula unit, formation energy -842 kcal/mol

---

TlTiPO5
Space group Pna2_1 (No. 33), 64 atoms in the conventional cell
Cell: a = 12.889 Å, b = 6.456 Å, c = 10.546 Å
Ti ×4 at 0.7460 0.2301 0.2510
Ti ×4 at 0.1283 0.0006 0.5008
Tl ×4 at 0.1016 0.6949 0.0746
Tl ×4 at 0.3839 0.7890 0.3306
P ×4 at 0.0017 0.8356 0.7592
P ×4 at 0.1816 0.5036 0.5125
O ×4 at 0.2760 0.4658 0.1420
O ×4 at 0.2779 0.5447 0.8870
O ×4 at 0.2480 0.9610 0.8976
O ×4 at 0.2457 0.0441 0.1264
O ×4 at 0.9066 0.6950 0.7400
O ×4 at 0.6137 0.8066 0.4868
O ×4 at 0.3844 0.8121 0.0420
O ×4 at 0.4862 0.4854 0.1486
O ×4 at 0.5113 0.4599 0.3838
O ×4 at 0.3996 0.2045 0.2762
Volume 109.7 Å³ per formula unit, formation energy -476 kcal/mol

---

Tl3Ti3P5O20
Space group Pca2_1 (No. 29), 124 atoms in the conventional cell
Cell: a = 18.121 Å, b = 6.308 Å, c = 14.670 Å
Ti ×4 at 0.0434 0.2445 0.3780
Ti ×4 at 0.6479 0.7485 0.7471
Ti ×4 at 0.4479 0.2445 0.6397
Tl ×4 at 0.8439 0.3605 0.4760
Tl ×4 at 0.3506 0.6377 0.0264
Tl ×4 at 0.6787 0.3320 0.2492
P ×4 at 0.2215 0.1403 0.3992
P ×4 at 0.1046 0.7528 0.7514
P ×4 at 0.2728 0.1421 0.5905
P ×4 at 0.5050 0.2530 0.1109
P ×4 at 0.9886 0.7462 0.4064
O ×4 at 0.5843 0.7367 0.8524
O ×4 at 0.0512 0.9413 0.1359
O ×4 at 0.3428 0.5631 0.2470
O ×4 at 0.0135 0.2540 0.5105
O ×4 at 0.2392 0.2535 0.8208
O ×4 at 0.4467 0.5555 0.6346
O ×4 at 0.1568 0.2550 0.1193
O ×4 at 0.5652 0.7407 0.6690
O ×4 at 0.9702 0.7463 0.5075
O ×4 at 0.0383 0.5565 0.3836
O ×4 at 0.2922 0.2554 0.1351
O ×4 at 0.7728 0.0933 0.5985
O ×4 at 0.9380 0.2528 0.3411
O ×4 at 0.7702 0.7884 0.4851
O ×4 at 0.5705 0.7495 0.2618
O ×4 at 0.6526 0.0481 0.7492
O ×4 at 0.0543 0.7507 0.6675
O ×4 at 0.6469 0.7541 0.4174
O ×4 at 0.0341 0.9411 0.3813
O ×4 at 0.7193 0.0957 0.3940
Volume 419.2 Å³ per formula unit, formation energy -1834 kcal/mol

---

TiVP2O8
Space group R3 (No. 146), 108 atoms in the conventional cell
Cell: a = 8.551 Å, c = 20.551 Å
Ti ×3 at 0.6667 0.3333 0.9794
Ti ×3 at 0.6667 0.3333 0.1925
Ti ×3 at 0.6667 0.3333 0.6874
V ×3 at 0.6667 0.3333 0.3318
V ×3 at 0.6667 0.3333 0.4729
V ×3 at 0.6667 0.3333 0.8333
P ×9 at 0.6235 0.6620 0.9150
P ×9 at 0.2963 0.2951 0.7508
O ×9 at 0.6835 0.5284 0.6424
O ×9 at 0.8082 0.8315 0.9253
O ×9 at 0.5274 0.6609 0.8540
O ×9 at 0.6515 0.4970 0.9116
O ×9 at 0.2008 0.2021 0.8124
O ×9 at 0.3119 0.4793 0.7398
O ×9 at 0.4881 0.3200 0.7548
O ×9 at 0.4845 0.3449 0.0245
Volume 144.5 Å³ per formula unit, formation energy -752 kcal/mol

---

Ti2VP3O12
Space group R-3 (No. 148), 108 atoms in the conventional cell
Cell: a = 8.582 Å, c = 20.507 Å
Ti ×6 at 0.3333 0.6667 0.0261
Ti ×6 at 0.3333 0.6667 0.5204
V ×3 at 0.0000 0.0000 0.0000
V ×3 at 0.3333 0.6667 0.1667
P ×18 at 0.6704 0.6299 0.0822
O ×18 at 0.5336 0.6646 0.3536
O ×18 at 0.8357 0.8215 0.0785
O ×18 at 0.3496 0.8614 0.4752
O ×18 at 0.5019 0.6449 0.0929
Volume 218.0 Å³ per formula unit, formation energy -1147 kcal/mol

---

Ti5VP6O24
Space group P1 (No. 1), 36 atoms in the conventional cell
Cell: a = 8.287 Å, b = 8.292 Å, c = 8.306 Å, α = 62.90 °, β = 63.02 °, γ = 63.01 °
Ti ×1 at 0.9964 0.9966 0.9955
Ti ×1 at 0.6420 0.6417 0.6423
Ti ×1 at 0.4987 0.4985 0.4990
Ti ×1 at 0.8596 0.8596 0.8598
Ti ×1 at 0.3599 0.3607 0.3610
V ×1 at 0.1428 0.1402 0.1402
P ×1 at 0.9566 0.2530 0.5406
P ×1 at 0.5408 0.9570 0.2528
P ×1 at 0.2526 0.5402 0.9569
P ×1 at 0.7548 0.4520 0.0439
P ×1 at 0.4522 0.0427 0.7543
P ×1 at 0.0433 0.7554 0.4526
O ×1 at 0.5044 0.1089 0.3274
O ×1 at 0.3277 0.5034 0.1087
O ×1 at 0.1080 0.3284 0.5057
O ×1 at 0.9402 0.1001 0.7430
O ×1 at 0.9990 0.1787 0.3878
O ×1 at 0.7540 0.4026 0.5577
O ×1 at 0.7427 0.9406 0.1003
O ×1 at 0.5557 0.7549 0.4026
O ×1 at 0.8305 0.6057 0.0017
O ×1 at 0.4023 0.5563 0.7551
O ×1 at 0.9049 0.2498 0.0595
O ×1 at 0.6059 1.0000 0.8301
O ×1 at 0.3881 0.9998 0.1760
O ×1 at 0.1001 0.7422 0.9408
O ×1 at 0.6026 0.4392 0.2453
O ×1 at 0.1778 0.3865 0.9983
O ×1 at 0.4396 0.2449 0.6025
O ×1 at 0.2500 0.0584 0.9034
O ×1 at 0.2452 0.6034 0.4389
O ×1 at 0.0012 0.8298 0.6066
O ×1 at 0.0596 0.9061 0.2504
O ×1 at 0.8915 0.6791 0.4906
O ×1 at 0.6779 0.4918 0.8921
O ×1 at 0.4915 0.8917 0.6768
Volume 430.2 Å³ per formula unit, formation energy -2304 kcal/mol

---

ZnTiVP3O12
Space group Cc (No. 9), 72 atoms in the conventional cell
Cell: a = 14.495 Å, b = 8.498 Å, c = 8.434 Å, β = 124.52 °
Ti ×4 at 0.6054 0.2498 0.1444
V ×4 at 0.3916 0.2515 0.3580
Zn ×4 at 0.7525 0.2509 0.0003
P ×4 at 0.1458 0.3987 0.0436
P ×4 at 0.3513 0.8960 0.4545
P ×4 at 0.5003 0.4553 0.7535
O ×4 at 0.3389 0.1612 0.1084
O ×4 at 0.4461 0.4454 0.3258
O ×4 at 0.1650 0.5783 0.0552
O ×4 at 0.5339 0.1445 0.5010
O ×4 at 0.2347 0.3261 0.2392
O ×4 at 0.2654 0.8213 0.2560
O ×4 at 0.3340 0.0749 0.4384
O ×4 at 0.5589 0.4392 0.1865
O ×4 at 0.4094 0.3506 0.5930
O ×4 at 0.6557 0.1572 0.3794
O ×4 at 0.5944 0.3510 0.9138
O ×4 at 0.4667 0.1525 0.9991
Volume 214.0 Å³ per formula unit, formation energy -1086 kcal/mol

---

Ti3WP6O24
Space group R3 (No. 146), 102 atoms in the conventional cell
Cell: a = 8.448 Å, c = 21.758 Å
Ti ×3 at 0.6667 0.3333 0.4732
Ti ×3 at 0.0000 0.0000 0.3591
Ti ×3 at 0.0000 0.0000 0.6424
P ×9 at 0.3349 0.9522 0.4146
P ×9 at 0.9433 0.6104 0.5844
W ×3 at 0.3333 0.6667 0.5259
O ×9 at 0.6068 0.1246 0.6387
O ×9 at 0.4820 0.1484 0.4240
O ×9 at 0.1487 0.9360 0.4068
O ×9 at 0.3218 0.8427 0.4745
O ×9 at 0.8467 0.5243 0.5252
O ×9 at 0.1481 0.6589 0.5749
O ×9 at 0.9469 0.7894 0.5947
O ×9 at 0.4845 0.6127 0.3620
Volume 448.3 Å³ per formula unit, formation energy -2096 kcal/mol
Same arrangement of atoms: CrV3P6O24, Sn3WP6O24, Co3WP6O24, NbSb3P6O24

* * *

# LiTiP4O12 polymorphs (±3 kcal/mol)

a) P2_1, 234.3 Å³ per formula unit, energy above the lowest 17.5 kcal/mol; a = 7.313 Å, b = 8.563 Å, c = 7.488 Å, β = 92.2 °
   Li: 3 O at 1.84–1.99 Å
   Ti: 6 O at 1.92–2.14 Å
   P: 4 O at 1.46–1.61 Å
   O: 1 to 2 P at 1.46–1.61 Å, 0 to 1 Ti at 1.92–2.14 Å, 0 to 1 Li at 1.84–1.99 Å

b) P2_1, 214.1 Å³ per formula unit, energy above the lowest 14.2 kcal/mol; a = 6.673 Å, b = 8.874 Å, c = 7.327 Å, β = 99.3 °
   Li: 4 O at 1.83–2.17 Å
   Ti: 6 O at 1.94–2.14 Å
   P: 4 O at 1.46–1.63 Å
   O: 1 to 2 P at 1.46–1.63 Å, 0 to 1 Li at 1.83–2.17 Å, 0 to 1 Ti at 1.94–2.14 Å

c) C2/c, 208.0 Å³ per formula unit, energy above the lowest 0.0 kcal/mol; a = 11.755 Å, b = 8.260 Å, c = 9.861 Å, β = 119.7 °
   Li: 6 O at 1.95–2.17 Å
   Ti: 6 O at 1.99–2.10 Å
   P: 4 O at 1.45–1.59 Å
   O: 1 to 2 P at 1.45–1.59 Å, 0 to 1 Li at 1.95–2.17 Å, 0 to 1 Ti at 1.99–2.10 Å

d) C2/c, 234.6 Å³ per formula unit, energy above the lowest 31.4 kcal/mol; a = 14.967 Å, b = 7.817 Å, c = 9.237 Å, β = 119.7 °
   Li: 4 O at 1.93–2.28 Å
   Ti: 6 O at 2.02–2.08 Å
   P: 4 O at 1.47–1.59 Å
   O: 1 to 2 P at 1.47–1.59 Å, 0 to 1 Ti at 2.02–2.08 Å, 0 to 1 Li at 1.93–2.28 Å

e) P2_1, 247.0 Å³ per formula unit, energy above the lowest 13.2 kcal/mol; a = 5.243 Å, b = 13.350 Å, c = 7.146 Å, β = 99.1 °
   Li: 3 O at 1.81–2.05 Å
   Ti: 6 O at 1.97–2.09 Å
   P: 4 O at 1.46–1.61 Å
   O: 1 to 2 P at 1.46–1.61 Å, 0 to 1 Li at 1.81–2.05 Å, 0 to 1 Ti at 1.97–2.09 Å

f) P2_1/c, 258.3 Å³ per formula unit, energy above the lowest 14.9 kcal/mol; a = 9.034 Å, b = 8.415 Å, c = 16.312 Å, β = 123.6 °
   Li: 3 O at 1.86–2.15 Å
   Ti: 6 O at 1.99–2.10 Å
   P: 4 O at 1.46–1.62 Å
   O: 1 to 2 P at 1.46–1.62 Å, 0 to 1 Li at 1.86–2.15 Å, 0 to 1 Ti at 1.99–2.10 Å

* * *

# TiP polymorphs (±7 meV/atom)

a) P6_3/mmc, 37.5 Å³ per formula unit, relative energy 344 meV/atom; a = 4.220 Å, c = 4.858 Å
   Ti (0.667, 0.333, 0.750): 5 P at 2.43 Å, 6 Ti at 3.44 Å
   P (0.333, 0.667, 0.750): 5 Ti at 2.43 Å
b) P6_3/mmc, 30.7 Å³ per formula unit, relative energy 0 meV/atom; a = 3.489 Å, c = 11.647 Å
   Ti (0.333, 0.667, 0.383): 6 P at 2.43–2.54 Å, 10 Ti at 3.10–3.49 Å
   P (0.667, 0.333, 0.250): 6 Ti at 2.54 Å
   P (0.000, 0.000, 0.500): 6 Ti at 2.43 Å